## Median bond lengths in relaxed crystals (calculated)

| bond | neighbours | average length, median (Å) | average length, middle 80% (Å) | crystals | example |
| --- | --- | --- | --- | --- | --- |
| Ge–N | 2 | 1.88 | 1.84–1.96 | 9 | Zr5Ge3N9 |
| Ge–N | 3 | 2.02 | 1.97–2.09 | 12 | NaGeN |
| Ge–N | 4 | 1.85 | 1.83–1.90 | 79 | Ge11N11O5 |

| bond | neighbours | average length, median (Å) | average length, middle 80% (Å) | crystals | example |
| --- | --- | --- | --- | --- | --- |
| Ir(III)–N | 3 | 1.90 | 1.86–1.99 | 5 | Ba3Ir2N4 |

bond   neighbours  average length, median (Å)  average length, middle 80% (Å)  crystals  example
La–Br  4           3.17                        3.04–3.51                       6         La3IrBr3
La–Br  6           2.94                        2.89–3.22                       9         LaBr2
La–Br  7           3.01                        3.00–3.04                       11        Cs2LaBr5
La–Br  8           3.07                        3.05–3.10                       10        Ba3LaBr9
La–Br  9           3.10                        3.09–3.11                       4         LaBr3

bond      neighbours  average length, median (Å)  average length, middle 80% (Å)  crystals  example
Ge(IV)–N  4           1.86                        1.83–1.91                       32        Cd7GeN6

| bond | neighbours | average length, median (Å) | average length, middle 80% (Å) | crystals | example |
| --- | --- | --- | --- | --- | --- |
| Pb–Se | 4 | 2.78 | 2.55–2.82 | 10 | Cu3NiPbSe4 |
| Pb–Se | 6 | 3.05 | 3.01–3.31 | 25 | Pb2Rh3Se2 |
| Pb–Se | 7 | 3.17 | 3.13–3.19 | 7 | CuPbTmSe3 |
| Pb–Se | 8 | 3.15 | 3.04–3.27 | 19 | Pb4In2Bi4Se13 |

bond	neighbours	average length, median (Å)	average length, middle 80% (Å)	crystals	example
Sc(III)–N	4	2.11	2.09–2.14	12	Sr3Sc2N4